Relaxed crystal structures (computed, ±0.05 eV/atom)

### ScAg2Ga
Space group Fm-3m (No. 225), 16 atoms in the conventional cell
Cell: a = 6.507 Å
Sc ×4 at 0.5000 0.5000 0.5000
Ga ×4 at 0.5000 0.5000 0.0000
Ag ×8 at 0.7500 0.7500 0.2500
Volume 68.9 Å³ per formula unit, formation energy -0.307 eV/atom
Same arrangement of atoms: LiTa2Re, LiRhCd2, ScAu2Al, Yb2IrCu

### Nd2Se3
Space group I-42d (No. 122), 80 atoms in the conventional cell
Cell: a = 8.786 Å, c = 26.365 Å
Nd ×16 at 0.6336 0.7578 0.9603
Nd ×8 at 0.5000 0.0000 0.4164
Nd ×8 at 0.2500 0.6199 0.3750
Se ×16 at 0.4267 0.3202 0.3964
Se ×16 at 0.1747 0.9278 0.4331
Se ×16 at 0.9201 0.8265 0.2340
Volume 127.2 Å³ per formula unit, formation energy -2.205 eV/atom
Same arrangement of atoms: Pu2S3, La2S3, Nd2S3, Dy2S3

### Pr8Sb2S15
Space group I4_1cd (No. 110), 200 atoms in the conventional cell
Cell: a = 15.562 Å, c = 19.584 Å
Pr ×16 at 0.3510 0.8566 0.2509
Pr ×16 at 0.3467 0.9806 0.4367
Pr ×16 at 0.3612 0.2074 0.3199
Pr ×16 at 0.9807 0.6512 0.0680
Sb ×16 at 0.1025 0.7843 0.9032
S ×16 at 0.3280 0.0268 0.3010
S ×16 at 0.6606 0.3276 0.2895
S ×16 at 0.6724 0.4761 0.4562
S ×16 at 0.2523 0.6591 0.8768
S ×16 at 0.1461 0.0364 0.1224
S ×16 at 0.9609 0.1512 0.3773
S ×16 at 0.3331 0.3436 0.2169
S ×8 at 0.5000 0.5000 0.7511
Volume 592.9 Å³ per formula unit, formation energy -2.003 eV/atom
Same arrangement of atoms: La8Sb2S15

### LiMg16Al12
Space group R3m (No. 160), 87 atoms in the conventional cell
Cell: a = 14.814 Å, c = 9.036 Å
Li ×3 at 0.0000 0.0000 0.3337
Mg ×9 at 0.4368 0.5632 0.1614
Mg ×9 at 0.1145 0.8855 0.8854
Mg ×3 at 0.6667 0.3333 0.3373
Mg ×9 at 0.5337 0.4663 0.7822
Mg ×18 at 0.3704 0.3433 0.0279
Al ×9 at 0.2714 0.7286 0.3636
Al ×9 at 0.2098 0.7902 0.6034
Al ×18 at 0.3347 0.4841 0.8511
Volume 572.4 Å³ per formula unit, formation energy -0.040 eV/atom
Same arrangement of atoms: Mg16HgAl12, Mg16Al12Sb, Mg16Al12Ge